## Relaxed crystal structure (calculated, ±0.03 eV/atom)

### Ca3AlTi2Si3O14F
Space group P-1 (No. 2), 48 atoms in the conventional cell
Cell: a = 5.389 Å, b = 6.992 Å, c = 14.756 Å, α = 83.53 °, β = 86.99 °, γ = 75.80 °
Ca ×2; neighbours 1 F at 2.28 Å, 6 O at 2.35–2.61 Å
Ca ×2; neighbours 7 O at 2.25–2.62 Å
Ca ×2; neighbours 8 O at 2.25–3.06 Å
Ti ×2; neighbours 6 O at 1.76–2.02 Å
Ti ×2; neighbours 6 O at 1.75–2.02 Å
Al ×1; neighbours 2 F at 1.84 Å, 4 O at 1.87–1.91 Å
Al ×1; neighbours 2 F at 1.84 Å, 4 O at 1.88–1.91 Å
Si ×2; neighbours 4 O at 1.63 Å
Si ×2; neighbours 4 O at 1.63 Å
Si ×2; neighbours 4 O at 1.63 Å
O ×2; neighbours 1 Si at 1.63 Å, 1 Al at 1.88 Å, 1 Ca at 2.38 Å
O ×2; neighbours 1 Si at 1.64 Å, 1 Al at 1.91 Å, 2 Ca at 2.37–2.57 Å
O ×2; neighbours 1 Si at 1.63 Å, 1 Ti at 1.98 Å, 2 Ca at 2.41–3.06 Å
O ×2; neighbours 1 Si at 1.63 Å, 1 Al at 1.87 Å, 1 Ca at 2.37 Å
O ×2; neighbours 1 Si at 1.64 Å, 1 Al at 1.91 Å, 2 Ca at 2.40–2.61 Å
O ×2; neighbours 1 Si at 1.63 Å, 1 Ti at 2.02 Å, 2 Ca at 2.40–2.57 Å
O ×2; neighbours 2 Ti at 1.75–1.96 Å, 1 Ca at 2.25 Å
O ×2; neighbours 1 Si at 1.63 Å, 1 Ti at 1.98 Å, 1 Ca at 2.35 Å
O ×2; neighbours 1 Si at 1.63 Å, 1 Ti at 1.98 Å, 1 Ca at 2.38 Å
O ×2; neighbours 1 Si at 1.63 Å, 1 Ti at 2.02 Å, 2 Ca at 2.37–2.62 Å
O ×2; neighbours 1 Si at 1.63 Å, 1 Ti at 2.00 Å, 2 Ca at 2.42–2.66 Å
O ×2; neighbours 1 Si at 1.64 Å, 1 Ti at 2.01 Å, 2 Ca at 2.40–2.55 Å
O ×2; neighbours 1 Si at 1.64 Å, 1 Ti at 1.97 Å, 1 Ca at 2.38 Å
O ×2; neighbours 2 Ti at 1.76–1.96 Å, 1 Ca at 2.25 Å
F ×2; neighbours 2 Al at 1.84 Å, 1 Ca at 2.28 Å
Volume 267.7 Å³ per formula unit, formation energy -3.446 eV/atom